Crystal structure (calculated, machine-learned potential, ±0.05 eV per atom)

### Na9Sn4
Space group Cmcm (No. 63), 52 atoms in the conventional cell
Cell: a = 5.354 Å, b = 9.298 Å, c = 28.691 Å
Na ×4 at 0.5000 0.3368 0.7500; neighbours 8 Na at 3.33–3.70 Å, 6 Sn at 3.40 Å
Na ×8 at 0.0000 0.1685 0.5925; neighbours 4 Sn at 3.12–3.32 Å, 10 Na at 3.18–3.99 Å
Na ×8 at 0.5000 0.0031 0.8203; neighbours 4 Sn at 3.16–3.68 Å, 10 Na at 3.36–4.03 Å
Na ×8 at 0.0000 0.1637 0.3661; neighbours 8 Na at 3.31–3.37 Å, 3 Sn at 3.64 Å
Na ×8 at 0.0000 0.1661 0.4816; neighbours 8 Na at 3.18–3.77 Å, 6 Sn at 3.24–3.70 Å
Sn ×8 at 0.0000 0.1701 0.7988; neighbours 1 Sn at 2.80 Å, 10 Na at 3.12–3.65 Å
Sn ×8 at 0.5000 0.0008 0.9487; neighbours 1 Sn at 2.95 Å, 10 Na at 3.24–3.70 Å
Volume 357.1 Å³ per formula unit, formation energy -2.71 eV per formula unit